# Relaxed crystal structure (calculated, from a machine-learned potential, ±3 kJ/mol per atom)

MgV4O7F5
Space group P1 (No. 1), 17 atoms in the conventional cell
Cell: a = 5.041 Å, b = 5.351 Å, c = 8.684 Å, α = 72.54 °, β = 73.39 °, γ = 62.35 °
Mg ×1 at 0.6833 0.5153 0.1068
V ×1 at 0.7671 0.7555 0.7314
V ×1 at 0.4703 0.4833 0.5087
V ×1 at 0.2042 0.2480 0.2497
V ×1 at 0.0174 0.9809 0.9718
O ×1 at 0.3218 0.3407 0.4339
O ×1 at 0.3105 0.9353 0.8249
O ×1 at 0.8015 0.8077 0.9434
O ×1 at 0.8050 0.4580 0.3206
O ×1 at 0.2028 0.5865 0.6736
O ×1 at 0.1620 0.1767 0.0866
O ×1 at 0.6949 0.6746 0.5858
F ×1 at 0.7545 0.3877 0.8872
F ×1 at 0.7461 0.1376 0.6239
F ×1 at 0.2647 0.8761 0.3843
F ×1 at 0.2422 0.6271 0.1280
F ×1 at 0.6643 0.1232 0.1752
Volume 194.9 Å³ per formula unit, formation energy -4397 kJ/mol

---

# Relaxed crystal structures (±1.2 kcal/mol per atom)

MgAu2Ga
Space group P6_3/mmc (No. 194), 8 atoms in the conventional cell
Cell: a = 4.355 Å, c = 8.583 Å
Mg ×2 at 0.3333 0.6667 0.7500; neighbours 8 Au at 2.87–2.91 Å
Ga ×2 at 0.0000 0.0000 0.0000; neighbours 6 Au at 2.63 Å
Au ×4 at 0.6667 0.3333 0.9105; neighbours 3 Ga at 2.63 Å, 4 Au at 2.75–2.95 Å, 4 Mg at 2.87–2.91 Å
Volume 70.5 Å³ per formula unit, formation energy -38 kcal/mol

---

Ba8CaY2U4O24
Space group P-1 (No. 2), 39 atoms in the conventional cell
Cell: a = 8.629 Å, b = 8.631 Å, c = 10.552 Å, α = 113.80 °, β = 113.70 °, γ = 90.58 °
Ba ×2 at 0.1127 0.1063 0.7641; neighbours 11 O at 2.68–3.50 Å
Ba ×2 at 0.3668 0.3711 0.2404; neighbours 12 O at 2.65–3.56 Å
Ba ×2 at 0.6283 0.1203 0.7631; neighbours 12 O at 2.66–3.63 Å
Ba ×2 at 0.1068 0.6293 0.7553; neighbours 12 O at 2.68–3.57 Å
Ca ×1 at 0.5000 0.5000 0.0000; neighbours 6 O at 2.30–2.34 Å
Y ×2 at 0.2503 0.7528 0.5004; neighbours 6 O at 2.24–2.26 Å
U ×2 at 0.2565 0.2578 0.5122; neighbours 6 O at 1.96–2.14 Å
U ×1 at 0.5000 0.0000 0.0000; neighbours 6 O at 1.97–2.18 Å
U ×1 at 0.0000 0.5000 0.0000; neighbours 6 O at 1.97–2.18 Å
O ×2 at 0.9909 0.2563 0.4647; neighbours 1 U at 2.14 Å, 1 Y at 2.26 Å, 3 Ba at 2.71–3.20 Å
O ×2 at 0.4552 0.2182 0.9623; neighbours 1 U at 2.09 Å, 1 Ca at 2.30 Å, 4 Ba at 2.72–3.55 Å
O ×2 at 0.5804 0.1528 0.2464; neighbours 1 U at 2.18 Å, 1 Y at 2.24 Å, 4 Ba at 2.65–3.49 Å
O ×2 at 0.7439 0.5233 0.5349; neighbours 1 U at 2.14 Å, 1 Y at 2.26 Å, 4 Ba at 2.73–3.57 Å
O ×2 at 0.7419 0.4599 0.9595; neighbours 1 U at 2.09 Å, 1 Ca at 2.30 Å, 4 Ba at 2.69–3.50 Å
O ×2 at 0.8229 0.8885 0.7097; neighbours 1 U at 1.96 Å, 4 Ba at 2.66–3.36 Å
O ×2 at 0.2590 0.9567 0.9667; neighbours 1 U at 1.97 Å, 4 Ba at 2.68–3.38 Å
O ×2 at 0.0295 0.2894 0.0296; neighbours 1 U at 1.97 Å, 4 Ba at 2.72–3.28 Å
O ×2 at 0.4824 0.7460 0.4501; neighbours 1 U at 2.13 Å, 1 Y at 2.26 Å, 4 Ba at 2.77–3.56 Å
O ×2 at 0.2505 0.0336 0.5495; neighbours 1 U at 2.13 Å, 1 Y at 2.26 Å, 4 Ba at 2.82–3.61 Å
O ×2 at 0.3354 0.4166 0.7362; neighbours 1 U at 2.00 Å, 1 Ca at 2.34 Å, 4 Ba at 2.72–3.63 Å
O ×2 at 0.9199 0.3459 0.7539; neighbours 1 U at 2.18 Å, 1 Y at 2.25 Å, 4 Ba at 2.68–3.50 Å
Volume 644.3 Å³ per formula unit, formation energy -3152 kcal/mol

---

Na2MgCu4O6
Space group Pm (No. 6), 13 atoms in the conventional cell
Cell: a = 3.187 Å, b = 9.291 Å, c = 5.203 Å, β = 100.33 °
Na ×1 at 0.6452 0.0000 0.4364; neighbours 6 O at 2.18–2.80 Å
Na ×1 at 0.2789 0.5000 0.7304; neighbours 5 O at 2.37–2.45 Å
Mg ×1 at 0.9707 0.0000 0.0163; neighbours 4 O at 1.92–2.02 Å
Cu ×2 at 0.8372 0.3322 0.1550; neighbours 3 O at 1.83–1.93 Å
Cu ×2 at 0.2798 0.7886 0.6431; neighbours 4 O at 1.91–2.14 Å
O ×2 at 0.0719 0.8429 0.2875; neighbours 2 Cu at 1.87–1.92 Å, 1 Mg at 2.02 Å, 2 Na at 2.23–2.36 Å
O ×1 at 0.5476 0.5000 0.1863; neighbours 2 Cu at 1.83 Å, 1 Na at 2.37 Å
O ×1 at 0.4032 0.0000 0.8030; neighbours 2 Mg at 1.92–1.95 Å, 2 Cu at 2.14 Å, 2 Na at 2.18–2.80 Å
O ×2 at 0.8048 0.3050 0.7836; neighbours 3 Cu at 1.91–1.99 Å, 2 Na at 2.41–2.45 Å
Volume 151.6 Å³ per formula unit, formation energy -334 kcal/mol

---

Ca36Sn23
Space group P4/mbm (No. 127), 118 atoms in the conventional cell
Cell: a = 12.452 Å, c = 22.991 Å
Ca ×8 at 0.9176 0.7843 0.5000; neighbours 6 Sn at 3.26–3.74 Å, 9 Ca at 3.55–4.07 Å
Ca ×4 at 0.5000 0.0000 0.2781; neighbours 4 Sn at 3.23–3.26 Å, 10 Ca at 3.44–4.28 Å
Ca ×16 at 0.7103 0.4447 0.0917; neighbours 6 Sn at 3.18–3.47 Å, 9 Ca at 3.73–4.22 Å
Ca ×16 at 0.7872 0.9137 0.6313; neighbours 5 Sn at 3.22–3.54 Å, 9 Ca at 3.54–4.28 Å
Ca ×16 at 0.7111 0.5773 0.2374; neighbours 6 Sn at 3.11–3.42 Å, 8 Ca at 3.64–4.21 Å
Ca ×4 at 0.5000 0.0000 0.8739; neighbours 6 Sn at 3.28–3.49 Å, 7 Ca at 3.49–4.11 Å
Ca ×4 at 0.0000 0.5000 0.4278; neighbours 4 Sn at 3.12–3.22 Å, 10 Ca at 3.32–4.04 Å
Ca ×4 at 0.3341 0.8341 0.0000; neighbours 4 Sn at 3.03–3.30 Å, 10 Ca at 3.80–4.11 Å
Sn ×8 at 0.6623 0.8377 0.2131; neighbours 1 Sn at 3.13 Å, 8 Ca at 3.23–3.49 Å
Sn ×8 at 0.6975 0.1975 0.1296; neighbours 8 Ca at 3.03–3.48 Å, 1 Sn at 3.13 Å
Sn ×4 at 0.5000 0.5000 0.8357; neighbours 1 Sn at 3.14 Å, 8 Ca at 3.18–3.27 Å
Sn ×4 at 0.8433 0.3433 0.5000; neighbours 10 Ca at 3.22–3.54 Å
Sn ×8 at 0.1526 0.3474 0.3586; neighbours 10 Ca at 3.12–3.74 Å
Sn ×4 at 0.5000 0.5000 0.5665; neighbours 2 Sn at 3.05 Å, 8 Ca at 3.22–3.26 Å
Sn ×4 at 0.5873 0.9127 0.0000; neighbours 1 Sn at 3.07 Å, 8 Ca at 3.28–3.31 Å
Sn ×4 at 0.0000 0.0000 0.6993; neighbours 2 Sn at 3.05–3.14 Å, 8 Ca at 3.16–3.26 Å
Sn ×2 at 0.0000 0.0000 0.0000; neighbours 8 Ca at 3.43 Å
Volume 1782.3 Å³ per formula unit, formation energy -963 kcal/mol

---

ZnGeP2
Space group I-42d (No. 122), 16 atoms in the conventional cell
Cell: a = 5.452 Å, c = 10.686 Å
Zn ×4 at 0.5000 0.5000 0.5000; neighbours 4 P at 2.37 Å
Ge ×4 at 0.0000 0.0000 0.5000; neighbours 4 P at 2.32 Å
P ×8 at 0.2426 0.7500 0.6250; neighbours 2 Ge at 2.32 Å, 2 Zn at 2.37 Å
Volume 79.4 Å³ per formula unit, formation energy -25 kcal/mol

---

Gd2SnS5
Space group Pbam (No. 55), 16 atoms in the conventional cell
Cell: a = 7.675 Å, b = 11.257 Å, c = 3.809 Å
Gd ×4 at 0.5347 0.3271 0.0000; neighbours 9 S at 2.74–3.74 Å
Sn ×2 at 0.0000 0.5000 0.5000; neighbours 6 S at 2.54–2.57 Å
S ×4 at 0.8270 0.3050 0.5000; neighbours 1 Sn at 2.57 Å, 4 Gd at 2.89–2.95 Å
S ×2 at 0.0000 0.0000 0.5000; neighbours 4 Gd at 2.74 Å
S ×4 at 0.8274 0.5924 0.0000; neighbours 2 Sn at 2.54 Å, 3 Gd at 2.85–3.74 Å
Volume 164.5 Å³ per formula unit, formation energy -314 kcal/mol

---

Nd2EuSe4
Space group I-42d (No. 122), 28 atoms in the conventional cell
Cell: a = 8.892 Å, c = 8.865 Å
Nd ×8 at 0.2500 0.6276 0.8750; neighbours 8 Se at 2.94–3.16 Å
Eu ×4 at 0.0000 0.5000 0.2500; neighbours 8 Se at 3.03–3.19 Å
Se ×16 at 0.4239 0.1730 0.4438; neighbours 4 Nd at 2.94–3.16 Å, 2 Eu at 3.03–3.19 Å
Volume 175.2 Å³ per formula unit, formation energy -367 kcal/mol

---

SmH2
Space group Fm-3m (No. 225), 12 atoms in the conventional cell
Cell: a = 5.327 Å
Sm ×4 at 0.5000 0.5000 0.0000; neighbours 8 H at 2.31 Å
H ×8 at 0.7500 0.7500 0.2500; neighbours 4 Sm at 2.31 Å
Volume 37.8 Å³ per formula unit, formation energy -48 kcal/mol